Crystal structures (calculated, ±0.07 eV/atom)

### MgTe
Space group Fm-3m (No. 225), 8 atoms in the conventional cell
Cell: a = 5.892 Å
Mg ×4 at 0.0000 0.0000 0.0000; neighbours 6 Te at 2.95 Å
Te ×4 at 0.5000 0.0000 0.0000; neighbours 6 Mg at 2.95 Å
Volume 51.1 Å³ per formula unit, formation energy -1.039 eV/atom

---

### Mg5Te
Space group R32 (No. 155), 18 atoms in the conventional cell
Cell: a = 5.520 Å, c = 15.881 Å
Mg ×9 at 0.6640 0.9973 0.6667; neighbours 10 Mg at 3.16–3.29 Å, 2 Te at 3.23 Å
Mg ×6 at 0.0000 0.0000 0.8279; neighbours 9 Mg at 3.16–3.29 Å, 3 Te at 3.19 Å
Te ×3 at 0.6667 0.3333 0.8333; neighbours 12 Mg at 3.19–3.23 Å
Volume 139.7 Å³ per formula unit, formation energy -0.116 eV/atom

---

### MgTe
Space group F-43m (No. 216), 8 atoms in the conventional cell
Cell: a = 6.406 Å
Mg ×4 at 0.7500 0.7500 0.7500; neighbours 4 Te at 2.77 Å
Te ×4 at 0.0000 0.0000 0.0000; neighbours 4 Mg at 2.77 Å
Volume 65.7 Å³ per formula unit, formation energy -1.074 eV/atom

---

### Mg3Te
Space group Imm2 (No. 44), 8 atoms in the conventional cell
Cell: a = 4.098 Å, b = 4.142 Å, c = 11.625 Å
Mg ×2 at 0.0000 0.5000 0.4638; neighbours 4 Te at 3.05 Å, 4 Mg at 3.24–3.27 Å
Mg ×2 at 0.5000 0.5000 0.2443; neighbours 6 Mg at 2.91–3.27 Å, 2 Te at 3.12 Å
Mg ×2 at 0.0000 0.0000 0.2496; neighbours 6 Mg at 2.91–3.24 Å, 2 Te at 3.18 Å
Te ×2 at 0.0000 0.5000 0.0424; neighbours 8 Mg at 3.05–3.18 Å
Volume 98.6 Å³ per formula unit, formation energy -0.239 eV/atom

---

### MgTe
Space group P6_3mc (No. 186), 4 atoms in the conventional cell
Cell: a = 4.540 Å, c = 7.375 Å
Mg ×2 at 0.3333 0.6667 0.9966; neighbours 4 Te at 2.77 Å
Te ×2 at 0.3333 0.6667 0.3735; neighbours 4 Mg at 2.77 Å
Volume 65.8 Å³ per formula unit, formation energy -1.075 eV/atom

---

### Mg3Th
Space group P6_3/mmc (No. 194), 8 atoms in the conventional cell
Cell: a = 6.738 Å, c = 5.170 Å
Th ×2 at 0.6667 0.3333 0.2500; neighbours 12 Mg at 3.28–3.37 Å, 6 Th at 4.67 Å
Mg ×6 at 0.1604 0.3208 0.2500; neighbours 8 Mg at 3.19–3.50 Å, 4 Th at 3.28–3.37 Å
Volume 101.6 Å³ per formula unit, formation energy -0.017 eV/atom